# Relaxed crystal structures (computed, machine-learned potential, ±5 kJ/mol per atom)

### MgNi8Ti8O24
Space group P1 (No. 1), 41 atoms in the conventional cell
Cell: a = 5.552 Å, b = 8.928 Å, c = 8.940 Å, α = 68.41 °, β = 84.68 °, γ = 85.06 °
Mg ×1 at 0.2270 0.1828 0.6560; neighbours 6 O at 1.99–2.20 Å
Ti ×1 at 0.3003 0.8231 0.8163; neighbours 6 O at 1.84–2.14 Å
Ti ×1 at 0.2106 0.4140 0.9215; neighbours 6 O at 1.86–2.13 Å
Ti ×1 at 0.2150 0.9374 0.4095; neighbours 6 O at 1.85–2.09 Å, 1 Ti at 2.90 Å
Ti ×1 at 0.7238 0.4309 0.4190; neighbours 6 O at 1.86–2.12 Å
Ti ×1 at 0.2969 0.5735 0.5656; neighbours 6 O at 1.86–2.15 Å
Ti ×1 at 0.7988 0.0732 0.5652; neighbours 6 O at 1.85–2.19 Å
Ti ×1 at 0.7913 0.5881 0.0641; neighbours 6 O at 1.85–2.22 Å
Ti ×1 at 0.3571 0.0622 0.0679; neighbours 6 O at 1.90–2.15 Å, 1 Ni at 2.23 Å, 1 Ti at 2.90 Å
Ni ×1 at 0.7142 0.9156 0.9109; neighbours 6 O at 2.00–2.09 Å
Ni ×1 at 0.8175 0.8237 0.3162; neighbours 6 O at 2.01–2.13 Å
Ni ×1 at 0.7771 0.3406 0.8041; neighbours 5 O at 1.99–2.24 Å
Ni ×1 at 0.7115 0.6768 0.6619; neighbours 6 O at 1.99–2.19 Å
Ni ×1 at 0.3086 0.3313 0.3136; neighbours 6 O at 2.02–2.16 Å
Ni ×1 at 0.9879 0.1132 0.9738; neighbours 3 O at 1.80–2.00 Å, 1 Ti at 2.23 Å
Ni ×1 at 0.2061 0.6744 0.1693; neighbours 6 O at 2.03–2.17 Å
Ni ×1 at 0.7126 0.1892 0.1735; neighbours 6 O at 1.97–2.23 Å
O ×1 at 0.3454 0.7885 0.6124; neighbours 3 Ti at 1.95–2.15 Å, 1 Ni at 2.19 Å
O ×1 at 0.1646 0.6283 0.9511; neighbours 3 Ti at 1.89–2.22 Å, 1 Ni at 2.17 Å
O ×1 at 0.0329 0.9656 0.7667; neighbours 2 Ti at 1.84–2.19 Å, 1 Ni at 2.07 Å, 1 Mg at 2.16 Å
O ×1 at 0.0215 0.5220 0.7072; neighbours 2 Ti at 1.87–2.13 Å, 2 Ni at 2.08 Å
O ×1 at 0.8658 0.8866 0.5176; neighbours 2 Ti at 1.87–2.09 Å, 2 Ni at 2.05–2.12 Å
O ×1 at 0.8525 0.2783 0.6071; neighbours 2 Ti at 1.89–2.05 Å, 1 Ni at 2.03 Å, 1 Mg at 2.20 Å
O ×1 at 0.8627 0.7720 0.1147; neighbours 1 Ti at 1.94 Å, 3 Ni at 2.00–2.05 Å
O ×1 at 0.6550 0.7130 0.8698; neighbours 2 Ti at 1.87–2.14 Å, 2 Ni at 1.99–2.03 Å
O ×1 at 0.6643 0.1242 0.9603; neighbours 4 Ni at 1.80–2.23 Å, 1 Ti at 1.90 Å
O ×1 at 0.6601 0.6182 0.4657; neighbours 2 Ti at 1.87–2.14 Å, 2 Ni at 2.04 Å
O ×1 at 0.4802 0.4881 0.7679; neighbours 2 Ti at 1.92–2.02 Å, 2 Ni at 1.99–2.09 Å
O ×1 at 0.5087 0.9749 0.2788; neighbours 2 Ti at 1.89–1.99 Å, 2 Ni at 2.06–2.16 Å
O ×1 at 0.5239 0.0191 0.7029; neighbours 2 Ti at 1.85–2.11 Å, 1 Mg at 2.07 Å, 1 Ni at 2.09 Å
O ×1 at 0.5262 0.5286 0.2094; neighbours 2 Ti at 1.85–2.12 Å, 2 Ni at 2.09 Å
O ×1 at 0.3619 0.3911 0.5122; neighbours 2 Ti at 1.86–2.11 Å, 1 Mg at 1.99 Å, 1 Ni at 2.08 Å
O ×1 at 0.3622 0.8749 0.0119; neighbours 2 Ti at 1.91–2.03 Å, 2 Ni at 2.03–2.08 Å
O ×1 at 0.3595 0.2857 0.1075; neighbours 2 Ti at 1.86–2.15 Å, 2 Ni at 2.02–2.12 Å
O ×1 at 0.2499 0.2205 0.8619; neighbours 1 Ni at 1.82 Å, 2 Ti at 1.97 Å, 1 Mg at 2.01 Å
O ×1 at 0.1726 0.7224 0.3773; neighbours 2 Ti at 1.87–2.08 Å, 2 Ni at 2.05–2.13 Å
O ×1 at 0.1581 0.1214 0.4588; neighbours 2 Ti at 1.85–2.14 Å, 1 Ni at 2.04 Å, 1 Mg at 2.10 Å
O ×1 at 0.9939 0.4731 0.2741; neighbours 2 Ti at 1.86–2.15 Å, 2 Ni at 2.05–2.10 Å
O ×1 at 0.0376 0.0245 0.2102; neighbours 2 Ti at 1.98–2.06 Å, 3 Ni at 2.00–2.20 Å
O ×1 at 0.8680 0.3927 0.0187; neighbours 2 Ti at 1.94–2.01 Å, 2 Ni at 2.04–2.24 Å
O ×1 at 0.6636 0.2208 0.3810; neighbours 2 Ti at 1.86–2.08 Å, 2 Ni at 1.97–2.16 Å
Volume 409.6 Å³ per formula unit, formation energy -9607 kJ/mol

---

### BaSn
Space group Cmcm (No. 63), 8 atoms in the conventional cell
Cell: a = 5.281 Å, b = 12.460 Å, c = 4.642 Å
Ba ×4 at 0.0000 0.3643 0.7500; neighbours 7 Sn at 3.60–3.71 Å, 10 Ba at 4.10–5.28 Å
Sn ×4 at 0.0000 0.0734 0.7500; neighbours 2 Sn at 2.95 Å, 7 Ba at 3.60–3.71 Å
Volume 76.3 Å³ per formula unit, formation energy -161 kJ/mol

---

### Cs2PbO3
Space group Cmc2_1 (No. 36), 24 atoms in the conventional cell
Cell: a = 11.235 Å, b = 7.758 Å, c = 6.010 Å
Cs ×8 at 0.3374 0.6476 0.2427; neighbours 7 O at 2.94–3.64 Å
Pb ×4 at 0.5000 0.9103 0.7358; neighbours 5 O at 2.03–2.17 Å
O ×4 at 0.5000 0.6496 0.7197; neighbours 1 Pb at 2.03 Å, 6 Cs at 2.94–3.64 Å
O ×8 at 0.8751 0.4955 0.9880; neighbours 2 Pb at 2.17 Å, 4 Cs at 3.02–3.17 Å
Volume 131.0 Å³ per formula unit, formation energy -816 kJ/mol

# Relaxed crystal structures (±1.2 kcal/mol per atom)

PrZn3P3
Space group P6_3/mmc (No. 194), 14 atoms in the conventional cell
Cell: a = 4.028 Å, c = 19.959 Å
Pr ×2 at 0.0000 0.0000 0.5000; neighbours 6 P at 2.90 Å, 6 Zn at 3.48 Å, 6 Pr at 4.03 Å
Zn ×2 at 0.3333 0.6667 0.7500; neighbours 3 P at 2.33 Å
Zn ×4 at 0.6667 0.3333 0.6298; neighbours 4 P at 2.40–2.48 Å, 3 Pr at 3.48 Å
P ×2 at 0.6667 0.3333 0.7500; neighbours 5 Zn at 2.33–2.40 Å
P ×4 at 0.6667 0.3333 0.0867; neighbours 3 Zn at 2.48 Å, 3 Pr at 2.90 Å
Volume 140.2 Å³ per formula unit, formation energy -117 kcal/mol
Same arrangement of atoms: CeZn3P3, LaZn3P3, NdZn3P3, ErZn3P3

---

CoVP2O8
Space group R3 (No. 146), 108 atoms in the conventional cell
Cell: a = 8.480 Å, c = 20.238 Å
V ×3 at 0.0000 0.0000 0.6449; neighbours 6 O at 1.83–1.96 Å
V ×3 at 0.0000 0.0000 0.8577; neighbours 6 O at 1.86–1.98 Å
V ×3 at 0.0000 0.0000 0.3554; neighbours 6 O at 1.84–2.02 Å
Co ×3 at 0.0000 0.0000 0.0014; neighbours 6 O at 2.10–2.13 Å
Co ×3 at 0.0000 0.0000 0.1410; neighbours 6 O at 1.97–2.10 Å
Co ×3 at 0.0000 0.0000 0.5018; neighbours 6 O at 2.14–2.16 Å
P ×9 at 0.3722 0.0377 0.5821; neighbours 4 O at 1.48–1.55 Å
P ×9 at 0.3298 0.3725 0.4166; neighbours 4 O at 1.51–1.54 Å
O ×9 at 0.1901 1.0000 0.3115; neighbours 1 P at 1.55 Å, 1 V at 1.84 Å
O ×9 at 0.3551 0.8481 0.5909; neighbours 1 P at 1.55 Å, 1 V at 1.98 Å, 1 Co at 2.13 Å
O ×9 at 0.4597 0.1303 0.5197; neighbours 1 P at 1.48 Å, 1 Co at 1.97 Å
O ×9 at 0.1749 0.0051 0.5806; neighbours 1 P at 1.55 Å, 1 V at 1.96 Å, 1 Co at 2.16 Å
O ×9 at 0.3333 0.4759 0.4795; neighbours 1 P at 1.54 Å, 1 V at 1.86 Å
O ×9 at 0.4998 0.3623 0.4045; neighbours 1 P at 1.51 Å, 2 Co at 2.10 Å
O ×9 at 0.1608 0.1812 0.4242; neighbours 1 P at 1.54 Å, 1 V at 2.02 Å, 1 Co at 2.14 Å
O ×9 at 0.1995 0.1707 0.6899; neighbours 1 P at 1.53 Å, 1 V at 1.83 Å
Volume 140.0 Å³ per formula unit, formation energy -638 kcal/mol
Same arrangement of atoms: CrFeP2O8, FeVP2O8, NiTiP2O8, CoTiP2O8

---

AlNbSiS2O12
Space group Cc (No. 9), 204 atoms in the conventional cell
Cell: a = 14.685 Å, b = 8.495 Å, c = 21.662 Å, β = 90.25 °
Nb ×4 at 0.9889 1.0000 0.6384; neighbours 6 O at 1.80–2.15 Å
Nb ×4 at 0.3367 0.9943 0.9736; neighbours 6 O at 1.80–2.13 Å
Nb ×4 at 0.6636 0.0003 0.3031; neighbours 6 O at 1.86–2.06 Å
Al ×4 at 0.4959 0.4842 0.3591; neighbours 6 O at 1.73–2.07 Å
Al ×4 at 0.3307 0.0022 0.6922; neighbours 6 O at 1.75–2.06 Å
Al ×4 at 0.6705 0.9962 0.0215; neighbours 6 O at 1.74–2.06 Å
Si ×4 at 0.3609 0.3365 0.2526; neighbours 4 O at 1.56–1.69 Å
Si ×4 at 0.3169 0.2793 0.5872; neighbours 4 O at 1.56–1.68 Å
Si ×4 at 0.5346 0.8444 0.9200; neighbours 4 O at 1.56–1.70 Å
S ×4 at 0.4925 0.7819 0.2517; neighbours 4 O at 1.44–1.50 Å
S ×4 at 0.1459 0.8709 0.2532; neighbours 4 O at 1.44–1.51 Å
S ×4 at 0.4783 0.8669 0.5829; neighbours 4 O at 1.43–1.50 Å
S ×4 at 0.1951 0.8456 0.5863; neighbours 4 O at 1.45–1.48 Å
S ×4 at 0.6586 0.2907 0.9135; neighbours 4 O at 1.44–1.50 Å
S ×4 at 0.8129 0.8707 0.9183; neighbours 4 O at 1.44–1.48 Å
O ×4 at 0.4991 0.6875 0.3065; neighbours 1 S at 1.44 Å, 1 Al at 2.07 Å
O ×4 at 0.1040 0.9173 0.3106; neighbours 1 S at 1.44 Å, 1 Al at 1.99 Å
O ×4 at 0.4197 0.4029 0.3067; neighbours 1 Si at 1.56 Å, 1 Al at 1.73 Å
O ×4 at 0.5070 0.3114 0.6951; neighbours 1 S at 1.48 Å, 1 Nb at 2.03 Å
O ×4 at 0.9028 0.0819 0.6875; neighbours 1 Si at 1.69 Å, 1 Nb at 1.80 Å
O ×4 at 0.5876 0.6042 0.6995; neighbours 1 S at 1.46 Å, 1 Nb at 2.15 Å
O ×4 at 0.3157 0.1698 0.6453; neighbours 1 Si at 1.56 Å, 1 Al at 1.76 Å
O ×4 at 0.4378 0.9258 0.6388; neighbours 1 S at 1.44 Å, 1 Al at 2.06 Å
O ×4 at 0.2496 0.8769 0.6409; neighbours 1 S at 1.45 Å, 1 Al at 1.94 Å
O ×4 at 0.3452 0.8297 0.0257; neighbours 1 Si at 1.68 Å, 1 Nb at 1.80 Å
O ×4 at 0.2287 0.0699 0.0318; neighbours 1 S at 1.47 Å, 1 Nb at 2.13 Å
O ×4 at 0.4102 0.1391 0.0319; neighbours 1 S at 1.49 Å, 1 Nb at 2.07 Å
O ×4 at 0.6482 0.1886 0.9660; neighbours 1 S at 1.44 Å, 1 Al at 2.06 Å
O ×4 at 0.7818 0.9585 0.9717; neighbours 1 S at 1.45 Å, 1 Al at 1.99 Å
O ×4 at 0.6052 0.8797 0.9723; neighbours 1 Si at 1.56 Å, 1 Al at 1.74 Å
O ×4 at 0.6728 0.7980 0.3556; neighbours 1 S at 1.48 Å, 1 Nb at 2.06 Å
O ×4 at 0.5743 0.0772 0.3556; neighbours 1 Si at 1.65 Å, 1 Nb at 1.86 Å
O ×4 at 0.7585 0.0911 0.3627; neighbours 1 S at 1.48 Å, 1 Nb at 2.05 Å
O ×4 at 0.5820 0.6048 0.4076; neighbours 1 S at 1.44 Å, 1 Al at 1.93 Å
O ×4 at 0.5053 0.3307 0.4121; neighbours 1 Si at 1.56 Å, 1 Al at 1.74 Å
O ×4 at 0.4081 0.5988 0.4072; neighbours 1 S at 1.44 Å, 1 Al at 1.92 Å
O ×4 at 0.4105 0.3929 0.5896; neighbours 1 Si at 1.68 Å, 1 Nb at 1.81 Å
O ×4 at 0.5061 0.6978 0.5899; neighbours 1 S at 1.50 Å, 1 Nb at 2.00 Å
O ×4 at 0.1012 0.9048 0.5955; neighbours 1 S at 1.48 Å, 1 Nb at 2.06 Å
O ×4 at 0.4085 0.1318 0.7481; neighbours 1 S at 1.44 Å, 1 Al at 1.99 Å
O ×4 at 0.3565 0.8442 0.7409; neighbours 1 Si at 1.56 Å, 1 Al at 1.75 Å
O ×4 at 0.2324 0.0507 0.7470; neighbours 1 S at 1.44 Å, 1 Al at 1.92 Å
O ×4 at 0.2433 0.8882 0.9200; neighbours 1 S at 1.50 Å, 1 Nb at 2.01 Å
O ×4 at 0.3011 0.1995 0.9279; neighbours 1 S at 1.48 Å, 1 Nb at 2.07 Å
O ×4 at 0.4383 0.9530 0.9298; neighbours 1 Si at 1.70 Å, 1 Nb at 1.81 Å
O ×4 at 0.7311 0.1206 0.0714; neighbours 1 Si at 1.56 Å, 1 Al at 1.75 Å
O ×4 at 0.6943 0.8230 0.0763; neighbours 1 S at 1.45 Å, 1 Al at 1.92 Å
O ×4 at 0.5570 0.0428 0.0665; neighbours 1 S at 1.43 Å, 1 Al at 1.97 Å
O ×4 at 0.5712 0.8950 0.2507; neighbours 1 S at 1.50 Å, 1 Nb at 1.98 Å
O ×4 at 0.6640 0.1961 0.2542; neighbours 1 S at 1.51 Å, 1 Nb at 1.97 Å
O ×4 at 0.7588 0.9171 0.2573; neighbours 1 Si at 1.65 Å, 1 Nb at 1.86 Å
Volume 225.2 Å³ per formula unit, formation energy -905 kcal/mol